## Relaxed crystal structures (calculated, ±3 kJ/mol per atom)

Na2ZnGe3P4S2O24
Space group P1 (No. 1), 108 atoms in the conventional cell
Cell: a = 8.149 Å, b = 8.157 Å, c = 21.423 Å, α = 89.84 °, β = 89.98 °, γ = 60.17 °
Na: neighbours 6 to 7 O at 2.26–2.82 Å
Zn: neighbours 6 O at 1.94–2.34 Å
Ge: neighbours 6 O at 1.78–2.12 Å
P: neighbours 4 O at 1.48–1.56 Å
S: neighbours 4 O at 1.43–1.52 Å
O: neighbours 0 to 1 S at 1.43–1.52 Å, 0 to 1 Ge at 1.78–2.12 Å, 0 to 1 P at 1.48–1.56 Å, 0 to 1 Zn at 1.94–2.34 Å, 0 to 1 Na at 2.26–2.82 Å
Volume 411.7 Å³ per formula unit, formation energy -7368 kJ/mol

---

NaZr2Ge2P5SO24
Space group P1 (No. 1), 105 atoms in the conventional cell
Cell: a = 8.318 Å, b = 8.325 Å, c = 22.472 Å, α = 90.04 °, β = 90.07 °, γ = 119.90 °
Na: neighbours 6 to 8 O at 2.39–3.03 Å
Zr: neighbours 6 O at 1.98–2.18 Å
Ge: neighbours 6 O at 1.79–2.00 Å
P: neighbours 4 O at 1.49–1.55 Å
S: neighbours 4 O at 1.46 Å
O: neighbours 0 to 1 P at 1.49–1.55 Å, 0 to 1 Ge at 1.79–2.00 Å, 0 to 1 Zr at 1.98–2.18 Å, 0 to 1 Na at 2.39–3.03 Å, 0 to 1 S at 1.46 Å
Volume 449.7 Å³ per formula unit, formation energy -8614 kJ/mol

---

Na5Sc2SiGe2P5O24
Space group P1 (No. 1), 117 atoms in the conventional cell
Cell: a = 8.606 Å, b = 8.648 Å, c = 21.594 Å, α = 90.04 °, β = 90.02 °, γ = 119.78 °
Na: neighbours 6 to 8 O at 2.25–3.04 Å
Sc: neighbours 6 O at 1.96–2.20 Å
Si: neighbours 4 O at 1.58–1.66 Å
Ge: neighbours 6 O at 1.78–2.05 Å
P: neighbours 4 O at 1.48–1.58 Å
O: neighbours 0 to 1 P at 1.48–1.58 Å, 0 to 1 Sc at 1.96–2.20 Å, 0 to 3 Na at 2.25–3.04 Å, 0 to 1 Ge at 1.78–2.05 Å, 0 to 1 Si at 1.58–1.66 Å
Volume 465.0 Å³ per formula unit, formation energy -10138 kJ/mol

---

Na7Sc2Si3Ge2P3O24
Space group P1 (No. 1), 123 atoms in the conventional cell
Cell: a = 8.752 Å, b = 8.754 Å, c = 21.427 Å, α = 89.89 °, β = 89.96 °, γ = 60.05 °
Na: neighbours 6 to 8 O at 2.25–3.03 Å
Sc: neighbours 6 O at 1.92–2.24 Å
Si: neighbours 4 O at 1.59–1.65 Å
Ge: neighbours 6 O at 1.80–2.15 Å
P: neighbours 4 O at 1.51–1.56 Å
O: neighbours 0 to 1 P at 1.51–1.56 Å, 0 to 1 Ge at 1.80–2.15 Å, 0 to 3 Na at 2.25–3.03 Å, 0 to 1 Si at 1.59–1.65 Å, 0 to 1 Sc at 1.92–2.24 Å
Volume 474.2 Å³ per formula unit, formation energy -10845 kJ/mol

## Relaxed crystal structures (±0.7 kcal/mol per atom)

Na3Si2Ge2PO12
Space group Cc (No. 9), 80 atoms in the conventional cell
Cell: a = 14.768 Å, b = 8.529 Å, c = 8.621 Å, β = 124.90 °
Na ×4 at 0.2511 0.2478 0.5003; neighbours 6 O at 2.33–2.46 Å
Na ×4 at 0.8192 0.0693 0.7559; neighbours 8 O at 2.25–2.70 Å
Na ×4 at 0.6849 0.5658 0.7527; neighbours 8 O at 2.28–2.76 Å
Si ×4 at 0.9996 0.9606 0.7499; neighbours 4 O at 1.61–1.63 Å
Si ×4 at 0.3574 0.8977 0.7442; neighbours 4 O at 1.60–1.65 Å
Ge ×4 at 0.1051 0.2439 0.0627; neighbours 6 O at 1.79–1.97 Å
Ge ×4 at 0.8944 0.7469 0.9370; neighbours 6 O at 1.81–2.03 Å
P ×4 at 0.6424 0.8989 0.7552; neighbours 4 O at 1.52–1.55 Å
O ×4 at 0.6572 0.8723 0.9442; neighbours 1 P at 1.53 Å, 1 Ge at 1.93 Å, 1 Na at 2.42 Å
O ×4 at 0.5891 0.5659 0.9318; neighbours 1 Si at 1.63 Å, 1 Ge at 1.82 Å, 2 Na at 2.54–2.62 Å
O ×4 at 0.4650 0.8086 0.9122; neighbours 1 Si at 1.60 Å, 1 Ge at 1.79 Å, 1 Na at 2.70 Å
O ×4 at 0.3418 0.1314 0.0453; neighbours 1 Si at 1.61 Å, 1 Ge at 1.81 Å, 1 Na at 2.31 Å
O ×4 at 0.4137 0.4300 0.0692; neighbours 1 Si at 1.63 Å, 1 Ge at 1.86 Å, 2 Na at 2.52–2.67 Å
O ×4 at 0.5403 0.1843 0.0939; neighbours 1 P at 1.52 Å, 1 Ge at 1.85 Å, 1 Na at 2.76 Å
O ×4 at 0.2555 0.1868 0.2398; neighbours 1 Si at 1.65 Å, 1 Ge at 1.90 Å, 3 Na at 2.25–2.42 Å
O ×4 at 0.0806 0.1442 0.2240; neighbours 1 Si at 1.61 Å, 1 Ge at 1.83 Å, 2 Na at 2.28–2.44 Å
O ×4 at 0.6467 0.9245 0.2336; neighbours 1 P at 1.52 Å, 1 Ge at 1.97 Å, 2 Na at 2.42–2.44 Å
O ×4 at 0.7370 0.8238 0.7534; neighbours 1 P at 1.55 Å, 1 Ge at 2.03 Å, 3 Na at 2.33–2.42 Å
O ×4 at 0.9190 0.8591 0.7808; neighbours 1 Si at 1.61 Å, 1 Ge at 1.85 Å, 2 Na at 2.25–2.46 Å
O ×4 at 0.3500 0.0847 0.7637; neighbours 1 Si at 1.61 Å, 1 Ge at 1.86 Å, 2 Na at 2.33–2.39 Å
Volume 222.7 Å³ per formula unit, formation energy -1148 kcal/mol

Na7Si5Ge4PO24
Space group P1 (No. 1), 123 atoms in the conventional cell
Cell: a = 8.584 Å, b = 8.593 Å, c = 21.173 Å, α = 89.61 °, β = 89.64 °, γ = 60.06 °
Na: neighbours 6 to 8 O at 2.26–3.00 Å
Si: neighbours 4 O at 1.60–1.65 Å
Ge: neighbours 6 O at 1.78–2.18 Å
P: neighbours 4 O at 1.52–1.55 Å
O: neighbours 0 to 1 Si at 1.60–1.65 Å, 1 Ge at 1.78–2.18 Å, 0 to 3 Na at 2.26–3.00 Å, 0 to 1 P at 1.52–1.55 Å
Volume 451.1 Å³ per formula unit, formation energy -2382 kcal/mol

Na2SnSiGeP2O12
Space group P1 (No. 1), 114 atoms in the conventional cell
Cell: a = 8.520 Å, b = 8.548 Å, c = 21.742 Å, α = 89.89 °, β = 89.83 °, γ = 60.11 °
Na: neighbours 6 to 8 O at 2.22–2.99 Å
Si: neighbours 4 O at 1.59–1.64 Å
Sn: neighbours 6 O at 1.93–2.11 Å
Ge: neighbours 6 O at 1.76–2.01 Å
P: neighbours 4 O at 1.51–1.55 Å
O: neighbours 0 to 1 P at 1.51–1.55 Å, 0 to 1 Sn at 1.93–2.11 Å, 0 to 2 Na at 2.22–2.99 Å, 0 to 1 Si at 1.59–1.64 Å, 0 to 1 Ge at 1.76–2.01 Å
Volume 228.8 Å³ per formula unit, formation energy -1067 kcal/mol